## Crystal structures (computed, machine-learned potential, ±1.2 kcal/mol per atom)

### ZnSeO5
Space group P2_1/c (No. 14), 28 atoms in the conventional cell
Cell: a = 4.678 Å, b = 9.568 Å, c = 9.212 Å, β = 112.78 °
Zn ×4 at 0.8643 0.4331 0.8387
Se ×4 at 0.4596 0.8221 0.4188
O ×4 at 0.3568 0.6639 0.3578
O ×4 at 0.8363 0.3966 0.0527
O ×4 at 0.7430 0.8136 0.5913
O ×4 at 0.4710 0.4149 0.2118
O ×4 at 0.0432 0.0459 0.9686
Volume 95.0 Å³ per formula unit, formation energy -156 kcal/mol

### Li3Mg8Si4
Space group Pm-3m (No. 221), 15 atoms in the conventional cell
Cell: a = 6.501 Å
Li ×3 at 0.5000 0.0000 0.0000
Mg ×8 at 0.2576 0.2576 0.2576
Si ×1 at 0.0000 0.0000 0.0000
Si ×3 at 0.0000 0.5000 0.5000
Volume 274.8 Å³ per formula unit, formation energy -24 kcal/mol

### ZnWO3
Space group Pnma (No. 62), 20 atoms in the conventional cell
Cell: a = 5.250 Å, b = 7.693 Å, c = 5.242 Å
Zn ×4 at 0.5193 0.2500 0.5167
W ×4 at 0.5000 0.0000 0.0000
O ×4 at 0.1022 0.7500 0.3838
O ×8 at 0.8259 0.4353 0.1708
Volume 52.9 Å³ per formula unit, formation energy -197 kcal/mol

### MgFe4O4F4
Space group P1 (No. 1), 13 atoms in the conventional cell
Cell: a = 3.059 Å, b = 5.143 Å, c = 9.495 Å, α = 80.28 °, β = 88.92 °, γ = 89.74 °
Mg ×1 at 0.9631 0.1198 0.7321
Fe ×1 at 0.9899 0.9790 0.0168
Fe ×1 at 0.9845 0.8418 0.4387
Fe ×1 at 0.4949 0.3946 0.2722
Fe ×1 at 0.4653 0.6333 0.7643
O ×1 at 0.4892 0.6875 0.3742
O ×1 at 0.4618 0.9204 0.8769
O ×1 at 0.9716 0.8088 0.6360
O ×1 at 0.9914 0.2044 0.3588
F ×1 at 0.9987 0.5983 0.1438
F ×1 at 0.9630 0.3787 0.8672
F ×1 at 0.5079 0.1404 0.1231
F ×1 at 0.4685 0.3207 0.6459
Volume 147.2 Å³ per formula unit, formation energy -666 kcal/mol

### Ho2Ni10B5
Space group Pbca (No. 61), 136 atoms in the conventional cell
Cell: a = 8.965 Å, b = 9.433 Å, c = 17.504 Å
Ho ×8 at 0.7804 0.8867 0.0202
Ho ×8 at 0.6242 0.3579 0.2218
Ni ×8 at 0.8379 0.7825 0.8722
Ni ×8 at 0.3794 0.9627 0.7268
Ni ×8 at 0.0430 0.5233 0.5961
Ni ×8 at 0.0912 0.6479 0.8493
Ni ×8 at 0.4201 0.1665 0.4683
Ni ×8 at 0.2304 0.3934 0.8655
Ni ×8 at 0.0796 0.1136 0.5153
Ni ×8 at 0.6265 0.6753 0.2630
Ni ×8 at 0.3218 0.9926 0.1313
Ni ×8 at 0.9560 0.2171 0.4015
B ×8 at 0.6668 0.8493 0.3328
B ×8 at 0.5229 0.0625 0.1765
B ×8 at 0.0474 0.8597 0.8449
B ×8 at 0.7877 0.3511 0.4392
B ×8 at 0.0389 0.4830 0.9181
Volume 185.0 Å³ per formula unit, formation energy -177 kcal/mol

### K2Mo4O13
Space group P-1 (No. 2), 38 atoms in the conventional cell
Cell: a = 7.913 Å, b = 8.311 Å, c = 9.947 Å, α = 107.16 °, β = 102.78 °, γ = 109.79 °
K ×2 at 0.7485 0.7868 0.4378
K ×2 at 0.6951 0.2439 0.3139
Mo ×2 at 0.8095 0.5038 0.0481
Mo ×2 at 0.8266 0.9074 0.0607
Mo ×2 at 0.7729 0.6014 0.7270
Mo ×2 at 0.7753 0.2016 0.7081
O ×2 at 0.6484 0.9373 0.9565
O ×2 at 0.9499 0.8610 0.8814
O ×2 at 0.8997 0.6141 0.6079
O ×2 at 0.7028 0.6297 0.9407
O ×2 at 0.7168 0.5130 0.1878
O ×2 at 0.8730 0.1891 0.5688
O ×2 at 0.6325 0.3399 0.6603
O ×2 at 0.0208 0.7858 0.1426
O ×2 at 0.6765 0.2774 0.9114
O ×2 at 0.5984 0.9814 0.6448
O ×2 at 0.5843 0.6422 0.6521
O ×2 at 0.9574 0.5100 0.8634
O ×2 at 0.7911 0.9427 0.2291
Volume 274.7 Å³ per formula unit, formation energy -919 kcal/mol